## Crystal structure (calculated, ±0.05 eV per atom)

### YRu2Si2
Space group I4/mmm (No. 139), 10 atoms in the conventional cell
Cell: a = 4.153 Å, c = 9.474 Å
Y ×2; neighbours 8 Ru at 3.15 Å, 10 Si at 3.19–3.49 Å, 4 Y at 4.15 Å
Si ×4; neighbours 4 Ru at 2.36 Å, 1 Si at 2.50 Å, 5 Y at 3.19–3.49 Å
Ru ×4; neighbours 4 Si at 2.36 Å, 4 Ru at 2.94 Å, 4 Y at 3.15 Å
Volume 81.7 Å³ per formula unit, formation energy -4.50 eV per formula unit
Same arrangement of atoms: ThNi2Ge2, NdPd2Si2, CeFe2Si2, EuPd2Si2